# Crystal structures (computed, ±0.7 kcal/mol per atom)

### LiVOF3
Space group P2_1 (No. 4), 12 atoms in the conventional cell
Cell: a = 5.287 Å, b = 5.168 Å, c = 5.673 Å, β = 116.20 °
Li ×2 at 0.7528 0.2639 0.9677; neighbours 5 F at 1.90–2.20 Å
V ×2 at 0.2367 0.0524 0.5088; neighbours 2 O at 1.63–1.97 Å, 4 F at 1.88–2.07 Å
O ×2 at 0.9411 0.7994 0.4672; neighbours 2 V at 1.63–1.97 Å
F ×2 at 0.5662 0.4561 0.1363; neighbours 1 V at 1.88 Å, 2 Li at 1.93–2.20 Å
F ×2 at 0.4185 0.7307 0.4299; neighbours 2 V at 1.93–2.07 Å, 1 Li at 2.03 Å
F ×2 at 0.0877 0.0663 0.1345; neighbours 2 Li at 1.90–1.98 Å, 1 V at 1.91 Å
Volume 69.5 Å³ per formula unit, formation energy -411 kcal/mol

### Li2V4O5F8
Space group P1 (No. 1), 19 atoms in the conventional cell
Cell: a = 3.694 Å, b = 6.404 Å, c = 10.266 Å, α = 80.49 °, β = 89.73 °, γ = 73.87 °
Li ×1 at 0.4217 0.1434 0.3539; neighbours 4 F at 1.80–2.02 Å
Li ×1 at 0.5708 0.8582 0.6436; neighbours 4 F at 1.81–2.01 Å
V ×1 at 0.3628 0.2676 0.0007; neighbours 4 O at 1.63–2.43 Å, 2 F at 1.84–2.03 Å
V ×1 at 0.2222 0.4462 0.6204; neighbours 3 O at 1.69–2.09 Å, 3 F at 1.85–1.88 Å, 1 V at 2.86 Å
V ×1 at 0.7707 0.5561 0.3796; neighbours 3 O at 1.69–2.09 Å, 3 F at 1.85–1.88 Å, 1 V at 2.86 Å
V ×1 at 0.7190 0.6776 0.9980; neighbours 4 O at 1.65–2.06 Å, 2 F at 1.82–2.04 Å
O ×1 at 0.2280 0.5321 0.4149; neighbours 3 V at 1.69–2.09 Å
O ×1 at 0.1708 0.6598 0.0110; neighbours 3 V at 1.65–2.43 Å
O ×1 at 0.8152 0.3676 0.9936; neighbours 3 V at 1.93–1.95 Å
O ×1 at 0.7637 0.4704 0.5846; neighbours 3 V at 1.69–2.09 Å
O ×1 at 0.4977 0.0042 0.9968; neighbours 2 V at 1.63–2.02 Å
F ×1 at 0.3622 0.2576 0.1804; neighbours 1 Li at 1.80 Å, 1 V at 1.84 Å
F ×1 at 0.4282 0.1558 0.5998; neighbours 1 Li at 1.81 Å, 1 V at 1.85 Å
F ×1 at 0.8589 0.2553 0.3716; neighbours 1 V at 1.88 Å, 2 Li at 1.96–2.02 Å
F ×1 at 0.3122 0.3678 0.8020; neighbours 2 V at 1.86–2.03 Å
F ×1 at 0.6741 0.6408 0.1981; neighbours 2 V at 1.86–2.04 Å
F ×1 at 0.1321 0.7474 0.6287; neighbours 1 V at 1.88 Å, 2 Li at 1.96–2.01 Å
F ×1 at 0.5650 0.8461 0.4026; neighbours 1 Li at 1.81 Å, 1 V at 1.85 Å
F ×1 at 0.6248 0.7460 0.8196; neighbours 1 Li at 1.82 Å, 1 V at 1.82 Å
Volume 229.9 Å³ per formula unit, formation energy -1221 kcal/mol

### Li2WO2F4
Space group Pbcn (No. 60), 36 atoms in the conventional cell
Cell: a = 4.624 Å, b = 17.117 Å, c = 4.912 Å
Li ×4 at 0.0000 0.2661 0.7500; neighbours 6 F at 1.91–2.30 Å
Li ×4 at 0.0000 0.0526 0.2500; neighbours 2 F at 1.99 Å, 4 O at 2.08–2.18 Å
W ×4 at 0.0000 0.3917 0.2500; neighbours 2 O at 1.73 Å, 4 F at 1.92–2.04 Å
O ×8 at 0.2448 0.4547 0.0981; neighbours 1 W at 1.73 Å, 2 Li at 2.08–2.18 Å
F ×8 at 0.2110 0.2980 0.0868; neighbours 2 Li at 1.91–2.00 Å, 1 W at 2.04 Å
F ×8 at 0.2344 0.6277 0.0658; neighbours 1 W at 1.92 Å, 2 Li at 1.99–2.30 Å
Volume 97.2 Å³ per formula unit, formation energy -583 kcal/mol

### LiOsF6
Space group R-3 (No. 148), 24 atoms in the conventional cell
Cell: a = 5.015 Å, c = 13.483 Å
Li ×3 at 0.0000 0.0000 0.5000; neighbours 6 F at 1.99 Å
Os ×3 at 0.6667 0.3333 0.3333; neighbours 6 F at 1.88 Å
F ×18 at 0.2965 0.3447 0.5862; neighbours 1 Os at 1.88 Å, 1 Li at 1.99 Å
Volume 97.9 Å³ per formula unit, formation energy -403 kcal/mol
Same arrangement of atoms: CaPdF6, MgNiF6, LiPtF6, MnPtF6

### LiPF6
Space group R-3 (No. 148), 24 atoms in the conventional cell
Cell: a = 4.811 Å, c = 12.548 Å
Li ×3 at 0.3333 0.6667 0.1667; neighbours 6 F at 2.01 Å
P ×3 at 0.6667 0.3333 0.3333; neighbours 6 F at 1.60 Å
F ×18 at 0.2470 0.9556 0.0737; neighbours 1 P at 1.60 Å, 1 Li at 2.01 Å
Volume 83.9 Å³ per formula unit, formation energy -550 kcal/mol
Same arrangement of atoms: LiOsF6, CdSnF6, LiRuF6, MgMnF6

### Li3PF6
Space group P1 (No. 1), 10 atoms in the conventional cell
Cell: a = 3.837 Å, b = 5.563 Å, c = 6.658 Å, α = 95.88 °, β = 90.59 °, γ = 109.97 °
Li ×1 at 0.9027 0.3607 0.6240; neighbours 4 F at 1.84–1.93 Å
Li ×1 at 0.2447 0.0359 0.6969; neighbours 4 F at 1.87–1.94 Å
Li ×1 at 0.5688 0.6918 0.7356; neighbours 5 F at 1.87–2.31 Å
P ×1 at 0.0100 0.9957 0.1582; neighbours 3 F at 1.57 Å
F ×1 at 0.0849 0.8655 0.3445; neighbours 1 P at 1.57 Å
F ×1 at 0.7493 0.0482 0.7290; neighbours 4 Li at 1.85–1.94 Å
F ×1 at 0.0715 0.6925 0.7509; neighbours 4 Li at 1.84–1.93 Å
F ×1 at 0.8276 0.1780 0.2768; neighbours 1 P at 1.57 Å
F ×1 at 0.4028 0.3591 0.6009; neighbours 4 Li at 1.87–1.93 Å
F ×1 at 0.6378 0.7725 0.0831; neighbours 1 P at 1.57 Å, 1 Li at 2.31 Å
Volume 132.7 Å³ per formula unit, formation energy -654 kcal/mol

### LiPtF6
Space group R-3 (No. 148), 24 atoms in the conventional cell
Cell: a = 4.934 Å, c = 13.537 Å
Li ×3 at 0.3333 0.6667 0.1667; neighbours 6 F at 2.00 Å
Pt ×3 at 0.0000 0.0000 0.0000; neighbours 6 F at 1.88 Å
F ×18 at 0.0213 0.7014 0.0808; neighbours 1 Pt at 1.88 Å, 1 Li at 2.00 Å
Volume 95.1 Å³ per formula unit, formation energy -313 kcal/mol
Same arrangement of atoms: ZnSnF6, LiBiF6, MgSbF6, NiPbF6

### RbLiF2
Space group C2/c (No. 15), 32 atoms in the conventional cell
Cell: a = 5.749 Å, b = 11.035 Å, c = 7.753 Å, β = 96.18 °
Rb ×8 at 0.2682 0.4088 0.5681; neighbours 8 F at 2.80–3.05 Å
Li ×8 at 0.2572 0.3017 0.1391; neighbours 4 F at 1.79–1.86 Å
F ×4 at 0.5000 0.3867 0.2500; neighbours 2 Li at 1.82 Å, 4 Rb at 2.91–2.94 Å
F ×4 at 0.5000 0.1878 0.7500; neighbours 2 Li at 1.79 Å, 4 Rb at 2.96–3.05 Å
F ×8 at 0.7088 0.1388 0.4158; neighbours 2 Li at 1.84–1.86 Å, 4 Rb at 2.80–3.04 Å
Volume 61.1 Å³ per formula unit, formation energy -281 kcal/mol